Relaxed crystal structures (computed, from a machine-learned potential, ±0.05 eV/atom)

### Cs3Hg20
Space group Pm-3n (No. 223), 46 atoms in the conventional cell
Cell: a = 10.811 Å
Cs ×6 at 0.5000 0.7500 0.0000; neighbours 20 Hg at 3.82–4.04 Å, 2 Cs at 5.41 Å
Hg ×24 at 0.0000 0.1340 0.2572; neighbours 5 Hg at 2.90–3.14 Å, 3 Cs at 3.96–4.04 Å
Hg ×8 at 0.7500 0.7500 0.7500; neighbours 6 Hg at 2.98 Å, 3 Cs at 3.82 Å
Hg ×6 at 0.7500 0.5000 0.0000; neighbours 4 Hg at 2.91 Å, 4 Cs at 3.82 Å
Hg ×2 at 0.0000 0.0000 0.0000; neighbours 12 Hg at 3.14 Å
Volume 631.8 Å³ per formula unit, formation energy -0.166 eV/atom
Same arrangement of atoms: Rb3Hg20

---

### ZnSn4O8
Space group I4/m (No. 87), 26 atoms in the conventional cell
Cell: a = 10.689 Å, c = 3.165 Å
Zn ×2 at 0.5000 0.5000 0.0000
Sn ×8 at 0.1644 0.6512 0.0000; neighbours 6 O at 2.04–2.11 Å
O ×8 at 0.9599 0.3396 0.5000; neighbours 3 Sn at 2.04–2.07 Å
O ×8 at 0.2887 0.6575 0.5000; neighbours 3 Sn at 2.07–2.11 Å
Volume 180.8 Å³ per formula unit, formation energy -1.654 eV/atom

---

### CuDySe2
Space group P3m1 (No. 156), 4 atoms in the conventional cell
Cell: a = 4.078 Å, c = 6.376 Å
Dy ×1 at 0.0000 0.0000 0.5112; neighbours 6 Se at 2.79–2.91 Å
Cu ×1 at 0.6667 0.3333 0.1257; neighbours 4 Se at 2.42–2.47 Å
Se ×1 at 0.3333 0.6667 0.2432; neighbours 3 Cu at 2.47 Å, 3 Dy at 2.91 Å
Se ×1 at 0.6667 0.3333 0.7460; neighbours 1 Cu at 2.42 Å, 3 Dy at 2.79 Å
Volume 91.8 Å³ per formula unit, formation energy -1.460 eV/atom
Same arrangement of atoms: CuYSe2, CuTbSe2, ZnZrN2

---

### Mg14CrVO16
Space group Pmmm (No. 47), 32 atoms in the conventional cell
Cell: a = 4.199 Å, b = 8.372 Å, c = 8.488 Å
Mg ×1 at 0.0000 0.0000 0.5000; neighbours 6 O at 2.02–2.10 Å
Mg ×1 at 0.0000 0.5000 0.0000; neighbours 6 O at 2.08–2.10 Å
Mg ×2 at 0.5000 0.2488 0.5000; neighbours 6 O at 2.08–2.13 Å
Mg ×2 at 0.5000 0.2504 0.0000; neighbours 6 O at 2.09–2.12 Å
Mg ×2 at 0.5000 0.5000 0.2491; neighbours 6 O at 2.09–2.13 Å
Mg ×2 at 0.5000 0.0000 0.2537; neighbours 6 O at 2.09–2.15 Å
Mg ×4 at 0.0000 0.2486 0.2517; neighbours 6 O at 2.08–2.14 Å
V ×1 at 0.0000 0.5000 0.5000; neighbours 6 O at 2.10–2.16 Å
Cr ×1 at 0.0000 0.0000 0.0000; neighbours 6 O at 2.09–2.23 Å
O ×2 at 0.0000 0.5000 0.2455; neighbours 5 Mg at 2.08–2.11 Å, 1 V at 2.16 Å
O ×2 at 0.0000 0.0000 0.2623; neighbours 5 Mg at 2.02–2.10 Å, 1 Cr at 2.23 Å
O ×4 at 0.5000 0.2502 0.2496; neighbours 6 Mg at 2.09–2.13 Å
O ×1 at 0.5000 0.5000 0.5000; neighbours 2 V at 2.10 Å, 4 Mg at 2.10–2.13 Å
O ×1 at 0.5000 0.0000 0.5000; neighbours 6 Mg at 2.08–2.10 Å
O ×1 at 0.5000 0.5000 0.0000; neighbours 6 Mg at 2.09–2.11 Å
O ×1 at 0.5000 0.0000 0.0000; neighbours 4 Mg at 2.10–2.15 Å, 2 Cr at 2.10 Å
O ×2 at 0.0000 0.2478 0.5000; neighbours 5 Mg at 2.07–2.11 Å, 1 V at 2.11 Å
O ×2 at 0.0000 0.2493 0.0000; neighbours 1 Cr at 2.09 Å, 5 Mg at 2.10–2.14 Å
Volume 298.4 Å³ per formula unit, formation energy -2.957 eV/atom